## Mixtures of solids and their lowest-energy products at 0 K (computed)

Y2S3 + 2 Ce -> Y + 2 CeS + YS   -1.90 ± 0.2 eV
TlI + SnI4: no products of lower energy found
3 YbF3 + Pr -> PrF3 + 3 YbF2   -2.25 ± 0.3 eV


2 Y2S3 + 3 Ce → Y + 3 CeS + 3 YS   -348 ± 40 kJ/mol
TlCl + AsCl5 → AsCl3 + TlCl3   -94 ± 6 kJ/mol
Pr2O3 + CoO: no products of lower energy found